## Crystal structures (calculated, from a machine-learned potential, ±0.05 eV/atom)

Ca2ZnSb2
Space group Pm (No. 6), 45 atoms in the conventional cell
Cell: a = 12.425 Å, b = 4.527 Å, c = 21.799 Å, β = 90.42 °
Ca ×1 at 0.0650 0.0000 0.4129; neighbours 6 Sb at 3.07–3.63 Å, 2 Zn at 3.14 Å, 5 Ca at 3.71–4.21 Å
Ca ×1 at 0.9376 0.0000 0.5916; neighbours 6 Sb at 3.11–3.69 Å, 2 Zn at 3.18 Å, 5 Ca at 3.80–4.21 Å
Ca ×1 at 0.4465 0.0000 0.9038; neighbours 6 Sb at 3.11–3.71 Å, 2 Zn at 3.19 Å, 5 Ca at 3.76–4.28 Å
Ca ×1 at 0.5598 0.0000 0.0897; neighbours 6 Sb at 3.09–3.68 Å, 2 Zn at 3.19 Å, 5 Ca at 3.79–4.28 Å
Ca ×1 at 0.3692 0.0000 0.3682; neighbours 6 Sb at 3.12–3.83 Å, 4 Zn at 3.22–3.52 Å, 5 Ca at 3.82–4.02 Å
Ca ×1 at 0.6340 0.0000 0.6362; neighbours 6 Sb at 3.13–3.67 Å, 4 Zn at 3.16–3.47 Å, 5 Ca at 3.82–4.06 Å
Ca ×1 at 0.1330 0.0000 0.8557; neighbours 4 Zn at 3.10–3.62 Å, 6 Sb at 3.11–3.51 Å, 5 Ca at 3.77–4.14 Å
Ca ×1 at 0.8523 0.0000 0.1410; neighbours 6 Sb at 3.16–3.58 Å, 5 Zn at 3.20–3.46 Å, 5 Ca at 3.79–4.33 Å
Ca ×1 at 0.1281 0.0000 0.2469; neighbours 6 Sb at 3.09–3.30 Å, 1 Zn at 3.20 Å, 3 Ca at 3.71–4.12 Å
Ca ×1 at 0.8769 0.0000 0.7619; neighbours 6 Sb at 3.16–3.40 Å, 2 Zn at 3.70 Å, 5 Ca at 3.77–4.16 Å
Ca ×1 at 0.3812 0.0000 0.7350; neighbours 6 Sb at 3.13–3.38 Å, 2 Zn at 3.72 Å, 5 Ca at 3.76–4.16 Å
Ca ×1 at 0.6165 0.0000 0.2655; neighbours 6 Sb at 3.10–3.43 Å, 2 Zn at 3.70 Å, 5 Ca at 3.82–4.27 Å
Ca ×1 at 0.5000 0.5000 0.5017; neighbours 6 Sb at 3.22–3.31 Å, 2 Zn at 3.55–3.57 Å, 6 Ca at 4.02–4.19 Å
Ca ×1 at 0.9959 0.5000 0.9933; neighbours 6 Sb at 3.13–3.43 Å, 3 Zn at 3.53–3.59 Å, 5 Ca at 4.06–4.33 Å
Ca ×1 at 0.3030 0.5000 0.0994; neighbours 6 Sb at 3.15–3.45 Å, 4 Zn at 3.22–3.69 Å, 2 Ca at 3.92 Å
Ca ×1 at 0.7185 0.5000 0.8938; neighbours 6 Sb at 3.16–3.54 Å, 2 Zn at 3.31–3.63 Å, 5 Ca at 4.06–4.16 Å
Ca ×1 at 0.2161 0.5000 0.6044; neighbours 2 Zn at 3.19–3.62 Å, 6 Sb at 3.19–3.51 Å, 5 Ca at 4.14–4.19 Å
Ca ×1 at 0.7858 0.5000 0.4013; neighbours 2 Zn at 3.18–3.51 Å, 6 Sb at 3.24–3.41 Å, 5 Ca at 4.15–4.27 Å
Zn ×1 at 0.2222 0.5000 0.4583; neighbours 4 Sb at 2.69–2.92 Å, 6 Ca at 3.14–3.57 Å
Zn ×1 at 0.7752 0.5000 0.5471; neighbours 4 Sb at 2.65–2.97 Å, 6 Ca at 3.18–3.55 Å
Zn ×1 at 0.2871 0.5000 0.9519; neighbours 4 Sb at 2.63–2.85 Å, 5 Ca at 3.19–3.62 Å
Zn ×1 at 0.7228 0.5000 0.0456; neighbours 4 Sb at 2.70–2.92 Å, 6 Ca at 3.19–3.59 Å
Zn ×1 at 0.3814 0.5000 0.2631; neighbours 4 Sb at 2.74–2.82 Å, 5 Ca at 3.22–3.70 Å
Zn ×1 at 0.6183 0.5000 0.7368; neighbours 4 Sb at 2.70–2.82 Å, 5 Ca at 3.16–3.72 Å
Zn ×1 at 0.1128 0.5000 0.7593; neighbours 4 Sb at 2.67–2.90 Å, 5 Ca at 3.10–3.70 Å
Zn ×1 at 0.8521 0.5000 0.2448; neighbours 4 Sb at 2.64–3.14 Å, 3 Ca at 3.20–3.51 Å
Zn ×1 at 0.1072 0.0000 0.1006; neighbours 3 Sb at 2.54–2.64 Å, 6 Ca at 3.20–3.53 Å
Sb ×1 at 0.1975 0.0000 0.9964; neighbours 3 Zn at 2.54–2.71 Å, 6 Ca at 3.17–3.71 Å
Sb ×1 at 0.8075 0.0000 0.9982; neighbours 2 Zn at 2.70 Å, 6 Ca at 3.16–3.68 Å
Sb ×1 at 0.3069 0.0000 0.5073; neighbours 2 Zn at 2.71 Å, 6 Ca at 3.14–3.63 Å
Sb ×1 at 0.6934 0.0000 0.4945; neighbours 2 Zn at 2.73 Å, 6 Ca at 3.18–3.69 Å
Sb ×1 at 0.3719 0.0000 0.1925; neighbours 2 Zn at 2.74 Å, 6 Ca at 3.15–3.83 Å
Sb ×1 at 0.6252 0.0000 0.8045; neighbours 2 Zn at 2.70 Å, 6 Ca at 3.11–3.67 Å
Sb ×1 at 0.1227 0.0000 0.6947; neighbours 2 Zn at 2.67 Å, 6 Ca at 3.20–3.51 Å
Sb ×1 at 0.8842 0.0000 0.3042; neighbours 2 Zn at 2.64 Å, 6 Ca at 3.25–3.58 Å
Sb ×1 at 0.1944 0.5000 0.3357; neighbours 2 Zn at 2.69–2.82 Å, 6 Ca at 3.09–3.25 Å
Sb ×1 at 0.8093 0.5000 0.6674; neighbours 2 Zn at 2.65–2.82 Å, 6 Ca at 3.17–3.23 Å
Sb ×1 at 0.3092 0.5000 0.8322; neighbours 2 Zn at 2.63–2.90 Å, 6 Ca at 3.19–3.23 Å
Sb ×1 at 0.6817 0.5000 0.1673; neighbours 2 Zn at 2.70 Å, 6 Ca at 3.16–3.22 Å
Sb ×1 at 0.0396 0.5000 0.1489; neighbours 3 Zn at 2.64–3.14 Å, 6 Ca at 3.25–3.45 Å
Sb ×1 at 0.9611 0.5000 0.8511; neighbours 1 Zn at 2.76 Å, 6 Ca at 3.11–3.16 Å
Sb ×1 at 0.4618 0.5000 0.6476; neighbours 1 Zn at 2.74 Å, 6 Ca at 3.13–3.22 Å
Sb ×1 at 0.5395 0.5000 0.3521; neighbours 1 Zn at 2.75 Å, 6 Ca at 3.10–3.30 Å
Sb ×1 at 0.9994 0.5000 0.5003; neighbours 2 Zn at 2.92–2.97 Å, 6 Ca at 3.07–3.51 Å
Sb ×1 at 0.5019 0.5000 0.9986; neighbours 2 Zn at 2.85–2.92 Å, 6 Ca at 3.09–3.54 Å
Volume 136.2 Å³ per formula unit, formation energy -0.912 eV/atom

CdCu4H14S2O18
Space group P2_1/m (No. 11), 78 atoms in the conventional cell
Cell: a = 5.505 Å, b = 21.837 Å, c = 6.031 Å, β = 92.49 °
Cd ×2 at 0.8741 0.2500 0.0274; neighbours 6 O at 2.18–2.43 Å
Cu ×4 at 0.5056 0.9990 0.2505; neighbours 6 O at 1.95–2.37 Å
Cu ×2 at 0.0000 0.0000 0.0000; neighbours 6 O at 1.91–2.42 Å
Cu ×2 at 0.0000 0.0000 0.5000; neighbours 6 O at 1.93–2.40 Å
H ×4 at 0.3307 0.9152 0.0157; neighbours 1 O at 0.97 Å
H ×4 at 0.6729 0.0829 0.4919; neighbours 1 O at 0.97 Å
H ×4 at 0.9288 0.9126 0.2600; neighbours 1 O at 0.97 Å
H ×4 at 0.5806 0.2863 0.3653; neighbours 1 O at 0.98 Å
H ×4 at 0.0274 0.2859 0.6224; neighbours 1 O at 0.98 Å
H ×4 at 0.4333 0.3235 0.9726; neighbours 1 O at 0.98 Å
H ×4 at 0.5371 0.3306 0.7407; neighbours 1 O at 0.97 Å
S ×4 at 0.1897 0.1368 0.3292; neighbours 4 O at 1.47–1.49 Å
O ×4 at 0.9921 0.1479 0.4796; neighbours 1 S at 1.47 Å
O ×4 at 0.4271 0.1512 0.4407; neighbours 1 S at 1.48 Å
O ×4 at 0.1875 0.0719 0.2603; neighbours 1 S at 1.48 Å, 3 Cu at 2.37–2.42 Å
O ×4 at 0.1583 0.1758 0.1281; neighbours 1 S at 1.49 Å, 1 Cd at 2.31 Å
O ×4 at 0.3262 0.9596 0.0027; neighbours 1 H at 0.97 Å, 3 Cu at 1.95–2.03 Å
O ×4 at 0.6757 0.0386 0.5038; neighbours 1 H at 0.97 Å, 3 Cu at 1.96–2.00 Å
O ×4 at 0.8783 0.9548 0.2431; neighbours 1 H at 0.97 Å, 3 Cu at 1.91–2.27 Å
O ×2 at 0.6777 0.2500 0.3330; neighbours 2 H at 0.98 Å, 1 Cd at 2.18 Å
O ×2 at 0.0636 0.2500 0.7161; neighbours 2 H at 0.98 Å, 1 Cd at 2.19 Å
O ×4 at 0.5867 0.3279 0.8975; neighbours 2 H at 0.97 Å, 1 Cd at 2.43 Å
Volume 362.2 Å³ per formula unit, formation energy -1.209 eV/atom

LiCu2PO4
Space group P1 (No. 1), 16 atoms in the conventional cell
Cell: a = 5.078 Å, b = 5.388 Å, c = 6.201 Å, α = 89.54 °, β = 89.10 °, γ = 88.33 °
Li ×1 at 0.4978 0.1548 0.9998; neighbours 4 O at 1.98–2.07 Å
Li ×1 at 0.5101 0.6748 0.2461; neighbours 4 O at 1.94–1.99 Å
Cu ×1 at 0.9756 0.3598 0.2706; neighbours 4 O at 2.04–2.24 Å
Cu ×1 at 0.0123 0.7803 0.5098; neighbours 4 O at 1.99–2.26 Å
Cu ×1 at 0.5521 0.6560 0.7358; neighbours 4 O at 2.04–2.20 Å
Cu ×1 at 0.9780 0.3646 0.7363; neighbours 4 O at 2.04–2.24 Å
P ×1 at 0.0134 0.8430 0.0065; neighbours 4 O at 1.53–1.55 Å
P ×1 at 0.4890 0.1645 0.4936; neighbours 4 O at 1.53–1.55 Å
O ×1 at 0.1117 0.1087 0.0026; neighbours 1 P at 1.53 Å, 1 Li at 1.98 Å, 2 Cu at 2.24 Å
O ×1 at 0.7105 0.8366 0.0085; neighbours 1 P at 1.54 Å, 2 Li at 1.99 Å, 1 Cu at 2.14 Å
O ×1 at 0.1274 0.7031 0.2049; neighbours 1 P at 1.55 Å, 1 Li at 1.97 Å, 2 Cu at 2.01–2.06 Å
O ×1 at 0.5785 0.3152 0.2935; neighbours 1 P at 1.55 Å, 2 Li at 1.98–2.07 Å, 1 Cu at 2.04 Å
O ×1 at 0.1874 0.1607 0.5011; neighbours 1 P at 1.53 Å, 3 Cu at 2.08–2.26 Å
O ×1 at 0.6000 0.8967 0.4773; neighbours 1 P at 1.54 Å, 1 Li at 1.94 Å, 2 Cu at 2.07–2.18 Å
O ×1 at 0.5852 0.2804 0.7055; neighbours 1 P at 1.55 Å, 1 Li at 1.99 Å, 2 Cu at 2.04–2.07 Å
O ×1 at 0.1286 0.7007 0.8083; neighbours 1 P at 1.55 Å, 3 Cu at 1.99–2.20 Å
Volume 84.8 Å³ per formula unit, formation energy -1.832 eV/atom

Eu2O3
Space group P-3m1 (No. 164), 5 atoms in the conventional cell
Cell: a = 3.731 Å, c = 5.863 Å
Eu ×2 at 0.6667 0.3333 0.7535; neighbours 7 O at 2.24–2.59 Å
O ×1 at 0.0000 0.0000 0.0000; neighbours 6 Eu at 2.59 Å
O ×2 at 0.6667 0.3333 0.3526; neighbours 4 Eu at 2.24–2.35 Å
Volume 70.7 Å³ per formula unit, formation energy -3.428 eV/atom

C4SBr4
Space group Pbcm (No. 57), 36 atoms in the conventional cell
Cell: a = 3.952 Å, b = 12.239 Å, c = 16.362 Å
C ×8 at 0.6536 0.1527 0.3249; neighbours 1 C at 1.37 Å, 1 S at 1.72 Å, 1 Br at 1.86 Å
C ×8 at 0.8023 0.2444 0.2063; neighbours 2 C at 1.37–1.43 Å, 1 Br at 1.86 Å
S ×4 at 0.5109 0.0661 0.2500; neighbours 2 C at 1.72 Å
Br ×8 at 0.6001 0.1161 0.4344; neighbours 1 C at 1.86 Å
Br ×8 at 0.9814 0.3562 0.3580; neighbours 1 C at 1.86 Å
Volume 197.8 Å³ per formula unit, formation energy 0.219 eV/atom

Cs2KCuF6
Space group Fm-3m (No. 225), 40 atoms in the conventional cell
Cell: a = 8.867 Å
Cs ×8 at 0.7500 0.7500 0.7500; neighbours 12 F at 3.15 Å
K ×4 at 0.5000 0.0000 0.0000; neighbours 6 F at 2.55 Å
Cu ×4 at 0.0000 0.5000 0.5000; neighbours 6 F at 1.89 Å
F ×24 at 0.0000 0.7873 0.0000; neighbours 1 Cu at 1.89 Å, 1 K at 2.55 Å, 4 Cs at 3.15 Å
Volume 174.3 Å³ per formula unit, formation energy -2.516 eV/atom